Relaxed crystal structures (computed, ±0.05 eV/atom)

### Li12Mo5O17
Space group P-1 (No. 2), 68 atoms in the conventional cell
Cell: a = 6.512 Å, b = 8.747 Å, c = 11.526 Å, α = 102.83 °, β = 96.56 °, γ = 107.13 °
Li ×2 at 0.5512 0.1614 0.5837; neighbours 6 O at 2.02–2.26 Å
Li ×2 at 0.9233 0.4242 0.5898; neighbours 6 O at 2.01–2.32 Å
Li ×2 at 0.0235 0.7585 0.7577; neighbours 6 O at 1.99–2.21 Å
Li ×2 at 0.4017 0.0064 0.7754; neighbours 6 O at 2.07–2.22 Å
Li ×2 at 0.2509 0.8427 0.9787; neighbours 6 O at 1.96–2.30 Å
Li ×2 at 0.1489 0.8963 0.5501; neighbours 6 O at 1.97–2.31 Å
Li ×2 at 0.3176 0.6881 0.6286; neighbours 6 O at 1.97–2.28 Å
Li ×2 at 0.6166 0.4778 0.7235; neighbours 6 O at 1.98–2.31 Å
Li ×2 at 0.7900 0.2660 0.8223; neighbours 6 O at 2.06–2.24 Å
Li ×2 at 0.5015 0.6458 0.0710; neighbours 6 O at 1.92–2.28 Å
Li ×2 at 0.9570 0.9338 0.1034; neighbours 6 O at 2.03–2.14 Å
Li ×2 at 0.8879 0.5995 0.9561; neighbours 6 O at 2.00–2.21 Å
Mo ×2 at 0.1823 0.2338 0.7069; neighbours 6 O at 1.88–2.12 Å, 1 Mo at 2.52 Å
Mo ×2 at 0.2094 0.5179 0.8302; neighbours 6 O at 1.82–2.10 Å, 1 Mo at 2.52 Å
Mo ×2 at 0.2518 0.0722 0.3494; neighbours 6 O at 1.88–2.10 Å, 1 Mo at 2.42 Å
Mo ×2 at 0.6453 0.8131 0.8887; neighbours 6 O at 1.75–2.19 Å
Mo ×2 at 0.7147 0.6538 0.5298; neighbours 6 O at 1.90–2.13 Å, 1 Mo at 2.42 Å
O ×2 at 0.4748 0.2478 0.7528; neighbours 1 Mo at 1.88 Å, 5 Li at 2.00–2.11 Å
O ×2 at 0.1421 0.3020 0.8754; neighbours 2 Mo at 1.97–2.01 Å, 4 Li at 2.00–2.21 Å
O ×2 at 0.2548 0.4421 0.6513; neighbours 3 Mo at 2.01–2.13 Å, 3 Li at 2.14–2.31 Å
O ×2 at 0.8631 0.1737 0.6396; neighbours 2 Mo at 2.00–2.10 Å, 4 Li at 2.02–2.32 Å
O ×2 at 0.2106 0.1367 0.5261; neighbours 3 Mo at 2.02–2.12 Å, 3 Li at 2.11–2.31 Å
O ×2 at 0.0760 0.9900 0.7164; neighbours 2 Mo at 2.05–2.07 Å, 4 Li at 2.08–2.12 Å
O ×2 at 0.2085 0.6192 0.9990; neighbours 5 Li at 1.92–2.08 Å, 1 Mo at 1.95 Å
O ×2 at 0.5459 0.5737 0.8850; neighbours 2 Mo at 1.99–2.09 Å, 4 Li at 2.03–2.21 Å
O ×2 at 0.9281 0.5016 0.7746; neighbours 1 Mo at 1.82 Å, 5 Li at 1.98–2.21 Å
O ×2 at 0.3253 0.7584 0.8105; neighbours 4 Li at 1.99–2.22 Å, 2 Mo at 2.04–2.09 Å
O ×2 at 0.5414 0.0799 0.3992; neighbours 1 Mo at 1.88 Å, 5 Li at 1.97–2.10 Å
O ×2 at 0.3296 0.2857 0.2995; neighbours 3 Mo at 2.00–2.19 Å, 3 Li at 2.08–2.28 Å
O ×2 at 0.2781 0.9808 0.1702; neighbours 2 Mo at 2.01–2.09 Å, 4 Li at 2.03–2.23 Å
O ×2 at 0.9475 0.8315 0.9203; neighbours 1 Mo at 1.91 Å, 5 Li at 1.98–2.09 Å
O ×2 at 0.6215 0.9011 0.0365; neighbours 1 Mo at 1.75 Å, 5 Li at 2.14–2.30 Å
O ×2 at 0.0099 0.6660 0.5748; neighbours 1 Mo at 1.90 Å, 5 Li at 1.97–2.07 Å
O ×2 at 0.3904 0.5923 0.4602; neighbours 4 Li at 2.01–2.26 Å, 2 Mo at 2.04–2.09 Å
Volume 300.1 Å³ per formula unit, formation energy −2.190 eV/atom

### PmHoRu2
Space group Fm-3m (No. 225), 16 atoms in the conventional cell
Cell: a = 6.782 Å
Pm ×4 at 0.0000 0.0000 0.5000; neighbours 8 Ru at 2.94 Å, 6 Ho at 3.39 Å, 12 Pm at 4.80 Å
Ho ×4 at 0.0000 0.5000 0.5000; neighbours 8 Ru at 2.94 Å, 6 Pm at 3.39 Å, 12 Ho at 4.80 Å
Ru ×8 at 0.7500 0.7500 0.7500; neighbours 4 Ho at 2.94 Å, 4 Pm at 2.94 Å, 6 Ru at 3.39 Å
Volume 78.0 Å³ per formula unit, formation energy −0.251 eV/atom

### ZnGeAsP
Space group I2_12_12_1 (No. 24), 16 atoms in the conventional cell
Cell: a = 5.530 Å, b = 5.574 Å, c = 10.918 Å
Zn ×4 at 0.0000 0.7500 0.8827; neighbours 2 P at 2.38 Å, 2 As at 2.44 Å
Ge ×4 at 0.5000 0.2500 0.8776; neighbours 2 P at 2.34 Å, 2 As at 2.41 Å
As ×4 at 0.2491 0.5000 0.7500; neighbours 2 Ge at 2.41 Å, 2 Zn at 2.44 Å
P ×4 at 0.7500 0.4891 0.0000; neighbours 2 Ge at 2.34 Å, 2 Zn at 2.38 Å
Volume 84.1 Å³ per formula unit, formation energy −0.240 eV/atom

### Na2ZnSn2S6
Space group Fdd2 (No. 43), 88 atoms in the conventional cell
Cell: a = 12.924 Å, b = 23.443 Å, c = 7.249 Å
Na ×16 at 0.9193 0.7988 0.4277; neighbours 5 S at 2.80–3.24 Å
Zn ×8 at 0.7500 0.7500 0.9146; neighbours 4 S at 2.35 Å
Sn ×16 at 0.8763 0.8891 0.9387; neighbours 4 S at 2.36–2.44 Å
S ×16 at 0.7859 0.8299 0.7303; neighbours 1 Zn at 2.35 Å, 1 Sn at 2.36 Å, 2 Na at 2.88–3.24 Å
S ×16 at 0.8041 0.8864 0.2488; neighbours 2 Sn at 2.41–2.44 Å, 1 Na at 2.85 Å
S ×16 at 0.8529 0.9851 0.8503; neighbours 1 Zn at 2.36 Å, 1 Sn at 2.36 Å, 2 Na at 2.80–2.82 Å
Volume 274.5 Å³ per formula unit, formation energy −0.879 eV/atom

### Ba3As2O8
Space group R-3m (No. 166), 39 atoms in the conventional cell
Cell: a = 5.740 Å, c = 21.137 Å
Ba ×6 at 0.0000 0.0000 0.7943; neighbours 10 O at 2.58–2.93 Å
Ba ×3 at 0.0000 0.0000 0.0000; neighbours 12 O at 2.74–3.32 Å
As ×6 at 0.6667 0.3333 0.9262; neighbours 4 O at 1.68 Å
O ×6 at 0.0000 0.0000 0.6723; neighbours 1 As at 1.68 Å, 4 Ba at 2.58–3.32 Å
O ×18 at 0.8266 0.6532 0.8991; neighbours 1 As at 1.69 Å, 4 Ba at 2.74–2.93 Å
Volume 201.0 Å³ per formula unit, formation energy −2.666 eV/atom
Same arrangement of atoms: Sr3V2O8, Ca3P2O8, Ba3P2O8, Ba3V2O8

### Mg14GaSb
Space group Amm2 (No. 38), 32 atoms in the conventional cell
Cell: a = 10.237 Å, b = 6.400 Å, c = 10.889 Å
Mg ×2 at 0.5000 0.5000 0.8355; neighbours 12 Mg at 3.15–3.20 Å
Mg ×2 at 0.5000 0.0000 0.8359; neighbours 12 Mg at 3.14–3.20 Å
Mg ×4 at 0.0000 0.2506 0.5855; neighbours 2 Ga at 3.11–3.21 Å, 8 Mg at 3.11–3.21 Å, 2 Sb at 3.12–3.20 Å
Mg ×4 at 0.5000 0.2507 0.5839; neighbours 12 Mg at 3.13–3.21 Å
Mg ×8 at 0.2447 0.2460 0.4160; neighbours 1 Ga at 3.10 Å, 10 Mg at 3.11–3.25 Å, 1 Sb at 3.13 Å
Mg ×4 at 0.2471 0.5000 0.6669; neighbours 1 Ga at 3.09 Å, 11 Mg at 3.12–3.20 Å
Mg ×4 at 0.2516 0.0000 0.6653; neighbours 11 Mg at 3.13–3.20 Å, 1 Sb at 3.14 Å
Ga ×2 at 0.0000 0.5000 0.8304; neighbours 10 Mg at 3.09–3.21 Å, 2 Sb at 3.20 Å
Sb ×2 at 0.0000 0.0000 0.8308; neighbours 10 Mg at 3.12–3.20 Å, 2 Ga at 3.20 Å
Volume 356.7 Å³ per formula unit, formation energy −0.039 eV/atom